Crystal structures (calculated, from a machine-learned potential, ±3 kJ/mol per atom)

### LaMnO3
Space group P-1 (No. 2), 10 atoms in the conventional cell
Cell: a = 5.431 Å, b = 5.438 Å, c = 5.557 Å, α = 61.00 °, β = 60.95 °, γ = 61.62 °
La ×2; neighbours 12 O at 2.41–3.16 Å
Mn ×1; neighbours 6 O at 1.90–2.09 Å
Mn ×1; neighbours 6 O at 1.90–2.10 Å
O ×2; neighbours 2 Mn at 1.96 Å, 4 La at 2.42–3.15 Å
O ×2; neighbours 2 Mn at 1.90–2.09 Å, 4 La at 2.42–3.16 Å
O ×2; neighbours 2 Mn at 1.90–2.10 Å, 4 La at 2.41–3.16 Å
Volume 59.6 Å³ per formula unit, formation energy -1444 kJ/mol

### La3MnO7
Space group P1 (No. 1), 22 atoms in the conventional cell
Cell: a = 5.264 Å, b = 5.475 Å, c = 10.545 Å, α = 75.00 °, β = 89.51 °, γ = 88.20 °
La ×1; neighbours 9 O at 2.38–3.26 Å
La ×1; neighbours 9 O at 2.29–3.01 Å
La ×1; neighbours 12 O at 2.47–3.02 Å
La ×1; neighbours 9 O at 2.37–3.26 Å
La ×1; neighbours 9 O at 2.30–3.05 Å
La ×1; neighbours 12 O at 2.47–3.09 Å
Mn ×1; neighbours 6 O at 1.73–2.17 Å
Mn ×1; neighbours 6 O at 1.72–2.38 Å
O ×1; neighbours 1 Mn at 1.74 Å, 4 La at 2.43–3.09 Å
O ×1; neighbours 1 Mn at 1.73 Å, 4 La at 2.47–3.03 Å
O ×1; neighbours 1 Mn at 1.79 Å, 4 La at 2.57–2.68 Å
O ×1; neighbours 1 Mn at 1.86 Å, 4 La at 2.53–2.68 Å
O ×1; neighbours 1 Mn at 1.80 Å, 4 La at 2.47–3.02 Å
O ×1; neighbours 1 Mn at 2.17 Å, 5 La at 2.52–3.01 Å
O ×1; neighbours 5 La at 2.29–3.26 Å
O ×1; neighbours 1 Mn at 1.84 Å, 4 La at 2.53–2.71 Å
O ×1; neighbours 1 Mn at 1.95 Å, 4 La at 2.47–2.67 Å
O ×1; neighbours 1 Mn at 1.81 Å, 4 La at 2.54–2.64 Å
O ×1; neighbours 1 Mn at 1.83 Å, 4 La at 2.46–2.83 Å
O ×1; neighbours 1 Mn at 1.72 Å, 4 La at 2.55–2.94 Å
O ×1; neighbours 1 Mn at 2.38 Å, 5 La at 2.43–3.05 Å
O ×1; neighbours 5 La at 2.30–3.26 Å
Volume 146.7 Å³ per formula unit, formation energy -3189 kJ/mol

### LaMnO3
Space group Imma (No. 74), 40 atoms in the conventional cell
Cell: a = 7.666 Å, b = 7.938 Å, c = 7.774 Å
La ×4; neighbours 12 O at 2.51–3.03 Å
La ×4; neighbours 12 O at 2.51–3.07 Å
Mn ×4; neighbours 6 O at 1.91–2.05 Å
Mn ×4; neighbours 6 O at 1.91–2.06 Å
O ×8; neighbours 2 Mn at 1.91–2.06 Å, 4 La at 2.73 Å
O ×4; neighbours 2 Mn at 1.95 Å, 4 La at 2.53–3.05 Å
O ×4; neighbours 2 Mn at 1.96 Å, 4 La at 2.51–3.07 Å
O ×8; neighbours 2 Mn at 1.91–2.05 Å, 4 La at 2.51–3.03 Å
Volume 59.1 Å³ per formula unit, formation energy -1431 kJ/mol

### La11Mn12O36
Space group C2 (No. 5), 118 atoms in the conventional cell
Cell: a = 9.502 Å, b = 16.470 Å, c = 9.384 Å, β = 109.71 °
La ×4; neighbours 12 O at 2.44–3.10 Å
La ×4; neighbours 12 O at 2.44–3.09 Å
La ×2; neighbours 12 O at 2.43–3.00 Å
La ×4; neighbours 12 O at 2.45–3.10 Å
La ×2; neighbours 12 O at 2.46–3.04 Å
La ×2; neighbours 12 O at 2.49–2.83 Å
La ×2; neighbours 12 O at 2.47–3.04 Å
La ×2; neighbours 12 O at 2.45–3.04 Å
Mn ×4; neighbours 6 O at 1.92–1.98 Å
Mn ×4; neighbours 6 O at 1.92–1.99 Å
Mn ×4; neighbours 6 O at 1.93–1.96 Å
Mn ×4; neighbours 6 O at 1.95–1.99 Å
Mn ×4; neighbours 6 O at 1.92–1.98 Å
Mn ×4; neighbours 6 O at 1.93–1.96 Å
O ×4; neighbours 2 Mn at 1.93–1.96 Å, 3 La at 2.45–2.92 Å
O ×4; neighbours 2 Mn at 1.95–1.98 Å, 4 La at 2.49–3.10 Å
O ×4; neighbours 2 Mn at 1.95 Å, 4 La at 2.49–3.00 Å
O ×4; neighbours 2 Mn at 1.92–1.97 Å, 3 La at 2.44–2.93 Å
O ×4; neighbours 2 Mn at 1.94–1.98 Å, 4 La at 2.49–3.09 Å
O ×4; neighbours 2 Mn at 1.95 Å, 3 La at 2.43–2.68 Å
O ×4; neighbours 2 Mn at 1.94–1.99 Å, 4 La at 2.48–3.10 Å
O ×4; neighbours 2 Mn at 1.93–1.96 Å, 4 La at 2.48–3.07 Å
O ×4; neighbours 2 Mn at 1.94 Å, 3 La at 2.44–2.93 Å
O ×2; neighbours 2 Mn at 1.96 Å, 3 La at 2.44–2.66 Å
O ×4; neighbours 2 Mn at 1.93–1.99 Å, 4 La at 2.47–3.04 Å
O ×4; neighbours 2 Mn at 1.92 Å, 3 La at 2.62–2.83 Å
O ×4; neighbours 2 Mn at 1.94–1.97 Å, 4 La at 2.48–3.07 Å
O ×4; neighbours 2 Mn at 1.95 Å, 4 La at 2.46–3.01 Å
O ×4; neighbours 2 Mn at 1.95–1.96 Å, 4 La at 2.48–3.06 Å
O ×2; neighbours 2 Mn at 1.96 Å, 4 La at 2.45–3.04 Å
O ×2; neighbours 2 Mn at 1.96 Å, 4 La at 2.49–3.04 Å
O ×2; neighbours 2 Mn at 1.96 Å, 4 La at 2.49–2.98 Å
O ×2; neighbours 2 Mn at 1.92 Å, 3 La at 2.63–2.83 Å
O ×4; neighbours 2 Mn at 1.93–1.97 Å, 4 La at 2.48–3.01 Å
O ×2; neighbours 2 Mn at 1.95 Å, 4 La at 2.48–2.97 Å
Volume 691.3 Å³ per formula unit, formation energy -16566 kJ/mol

### La9Mn10O30
Space group P-1 (No. 2), 98 atoms in the conventional cell
Cell: a = 9.458 Å, b = 10.855 Å, c = 12.165 Å, α = 77.78 °, β = 75.38 °, γ = 73.58 °
La ×2; neighbours 12 O at 2.47–3.02 Å
La ×2; neighbours 12 O at 2.45–3.00 Å
La ×2; neighbours 12 O at 2.45–3.11 Å
La ×2; neighbours 12 O at 2.45–3.05 Å
La ×2; neighbours 12 O at 2.46–3.05 Å
La ×2; neighbours 12 O at 2.44–3.08 Å
La ×2; neighbours 12 O at 2.45–3.06 Å
La ×2; neighbours 12 O at 2.48–3.03 Å
La ×2; neighbours 12 O at 2.46–3.01 Å
Mn ×2; neighbours 6 O at 1.92–1.97 Å
Mn ×2; neighbours 6 O at 1.93 Å
Mn ×2; neighbours 6 O at 1.92–1.99 Å
Mn ×2; neighbours 6 O at 1.92–1.98 Å
Mn ×2; neighbours 6 O at 1.91–1.96 Å
Mn ×2; neighbours 6 O at 1.92–1.99 Å
Mn ×2; neighbours 6 O at 1.91–1.97 Å
Mn ×2; neighbours 6 O at 1.92–1.97 Å
Mn ×2; neighbours 6 O at 1.94–1.98 Å
Mn ×2; neighbours 6 O at 1.92–1.95 Å
O ×2; neighbours 2 Mn at 1.92 Å, 3 La at 2.47–2.95 Å
O ×2; neighbours 2 Mn at 1.95 Å, 3 La at 2.45–2.71 Å
O ×2; neighbours 2 Mn at 1.94–1.96 Å, 4 La at 2.48–3.01 Å
O ×2; neighbours 2 Mn at 1.91 Å, 3 La at 2.59–2.81 Å
O ×2; neighbours 2 Mn at 1.93–1.95 Å, 3 La at 2.46–2.87 Å
O ×2; neighbours 2 Mn at 1.94 Å, 3 La at 2.47–2.70 Å
O ×2; neighbours 2 Mn at 1.91–1.94 Å, 3 La at 2.45–2.89 Å
O ×2; neighbours 2 Mn at 1.94–1.96 Å, 4 La at 2.50–2.99 Å
O ×2; neighbours 2 Mn at 1.92–1.98 Å, 4 La at 2.45–3.05 Å
O ×2; neighbours 2 Mn at 1.93–1.96 Å, 4 La at 2.48–2.94 Å
O ×2; neighbours 2 Mn at 1.93–1.99 Å, 4 La at 2.46–3.01 Å
O ×2; neighbours 2 Mn at 1.92–1.94 Å, 3 La at 2.46–2.94 Å
O ×2; neighbours 2 Mn at 1.91–1.93 Å, 3 La at 2.62–2.82 Å
O ×2; neighbours 2 Mn at 1.94–1.97 Å, 4 La at 2.47–3.03 Å
O ×2; neighbours 2 Mn at 1.94 Å, 4 La at 2.50–3.11 Å
O ×2; neighbours 2 Mn at 1.94–1.96 Å, 4 La at 2.50–3.08 Å
O ×2; neighbours 2 Mn at 1.93–1.98 Å, 4 La at 2.51–3.06 Å
O ×2; neighbours 2 Mn at 1.92–1.96 Å, 3 La at 2.45–2.93 Å
O ×2; neighbours 2 Mn at 1.94–1.97 Å, 4 La at 2.48–3.02 Å
O ×2; neighbours 2 Mn at 1.94 Å, 3 La at 2.48–2.73 Å
O ×2; neighbours 2 Mn at 1.95 Å, 4 La at 2.50–2.97 Å
O ×2; neighbours 2 Mn at 1.95 Å, 4 La at 2.51–2.93 Å
O ×2; neighbours 2 Mn at 1.92 Å, 3 La at 2.64–2.78 Å
O ×2; neighbours 2 Mn at 1.92–1.94 Å, 3 La at 2.44–2.94 Å
O ×2; neighbours 2 Mn at 1.95 Å, 4 La at 2.48–2.98 Å
O ×2; neighbours 2 Mn at 1.95–1.97 Å, 4 La at 2.48–3.02 Å
O ×2; neighbours 2 Mn at 1.93–1.99 Å, 4 La at 2.51–3.05 Å
O ×2; neighbours 2 Mn at 1.94 Å, 4 La at 2.51–3.01 Å
O ×2; neighbours 2 Mn at 1.93–1.97 Å, 4 La at 2.49–3.04 Å
O ×2; neighbours 2 Mn at 1.95–1.98 Å, 4 La at 2.48–3.00 Å
Volume 572.9 Å³ per formula unit, formation energy -13674 kJ/mol

### La5MnOs3O16
Space group P-1 (No. 2), 25 atoms in the conventional cell
Cell: a = 5.643 Å, b = 5.651 Å, c = 10.088 Å, α = 94.03 °, β = 93.60 °, γ = 90.87 °
La ×2; neighbours 12 O at 2.39–3.39 Å
La ×2; neighbours 12 O at 2.44–3.29 Å
La ×1; neighbours 10 O at 2.40–3.25 Å
Mn ×1; neighbours 6 O at 2.10–2.15 Å
Os ×2; neighbours 6 O at 1.94–1.99 Å, 1 Os at 2.40 Å
Os ×1; neighbours 6 O at 1.94–1.98 Å
O ×2; neighbours 2 Os at 1.98 Å, 3 La at 2.63–2.97 Å
O ×2; neighbours 1 Os at 1.94 Å, 3 La at 2.39–2.44 Å
O ×2; neighbours 1 Os at 1.99 Å, 1 Mn at 2.10 Å, 4 La at 2.44–3.22 Å
O ×2; neighbours 1 Os at 1.94 Å, 5 La at 2.44–3.25 Å
O ×2; neighbours 1 Os at 1.94 Å, 3 La at 2.51–2.58 Å
O ×2; neighbours 1 Os at 1.94 Å, 3 La at 2.50–2.63 Å
O ×2; neighbours 1 Os at 1.98 Å, 1 Mn at 2.15 Å, 4 La at 2.56–3.29 Å
O ×2; neighbours 1 Os at 1.98 Å, 1 Mn at 2.14 Å, 4 La at 2.44–3.39 Å
Volume 320.2 Å³ per formula unit, formation energy -6227 kJ/mol

### La2MnP2O
Space group P-3m1 (No. 164), 6 atoms in the conventional cell
Cell: a = 3.995 Å, c = 8.933 Å
La ×2; neighbours 3 O at 2.74 Å, 3 P at 2.82 Å, 3 Mn at 3.77 Å
Mn ×1; neighbours 6 P at 2.68 Å, 6 La at 3.77 Å
P ×2; neighbours 3 Mn at 2.68 Å, 3 La at 2.82 Å
O ×1; neighbours 6 La at 2.74 Å
Volume 123.4 Å³ per formula unit, formation energy -926 kJ/mol

### PbLa2MnO9
Space group P1 (No. 1), 13 atoms in the conventional cell
Cell: a = 4.134 Å, b = 5.037 Å, c = 9.192 Å, α = 88.93 °, β = 86.61 °, γ = 68.47 °
La ×1; neighbours 11 O at 2.36–3.31 Å
La ×1; neighbours 8 O at 2.37–2.71 Å
Mn ×1; neighbours 6 O at 1.83–2.31 Å
Pb ×1; neighbours 6 O at 2.02–2.27 Å
O ×1; neighbours 1 O at 1.47 Å, 1 Mn at 1.95 Å, 3 La at 2.49–3.31 Å
O ×1; neighbours 1 O at 1.49 Å, 3 La at 2.36–2.67 Å
O ×1; neighbours 2 Mn at 1.83–2.31 Å, 1 Pb at 2.27 Å, 1 La at 2.63 Å
O ×1; neighbours 1 Pb at 2.02 Å, 2 La at 2.37–2.48 Å
O ×1; neighbours 1 Mn at 1.87 Å, 2 Pb at 2.16 Å, 1 La at 2.98 Å
O ×1; neighbours 1 Mn at 1.85 Å, 1 Pb at 2.25 Å, 2 La at 2.39–2.48 Å
O ×1; neighbours 1 O at 1.49 Å, 3 La at 2.52–2.71 Å
O ×1; neighbours 1 Mn at 1.84 Å, 1 Pb at 2.10 Å, 1 La at 2.50 Å
O ×1; neighbours 1 O at 1.47 Å, 3 La at 2.50–2.68 Å
Volume 177.7 Å³ per formula unit, formation energy -2546 kJ/mol